## Relaxed crystal structures (calculated, from a machine-learned potential, ±0.7 kcal/mol per atom)

### LiCr4In4O12
Space group P1 (No. 1), 21 atoms in the conventional cell
Cell: a = 5.200 Å, b = 5.370 Å, c = 7.860 Å, α = 88.77 °, β = 87.38 °, γ = 89.45 °
Li ×1 at 0.6485 0.3895 0.9454; neighbours 4 O at 1.80–1.90 Å
Cr ×1 at 0.0445 0.4834 0.0197; neighbours 6 O at 1.97–2.54 Å
Cr ×1 at 0.9822 0.5102 0.5053; neighbours 6 O at 1.96–2.07 Å
Cr ×1 at 0.5077 0.9695 0.9987; neighbours 6 O at 1.93–2.11 Å
Cr ×1 at 0.4945 0.0158 0.5005; neighbours 6 O at 1.94–2.12 Å
In ×1 at 0.9839 0.9524 0.2556; neighbours 8 O at 2.09–2.95 Å
In ×1 at 0.5056 0.4570 0.2822; neighbours 6 O at 2.09–2.42 Å
In ×1 at 0.4500 0.5800 0.7152; neighbours 7 O at 2.10–2.51 Å
In ×1 at 0.0172 0.0583 0.7723; neighbours 7 O at 2.15–2.63 Å
O ×1 at 0.8414 0.4270 0.7361; neighbours 1 Li at 1.90 Å, 2 Cr at 1.97–2.54 Å, 2 In at 2.19 Å
O ×1 at 0.7941 0.2185 0.4147; neighbours 2 Cr at 1.99–2.01 Å, 2 In at 2.12–2.24 Å
O ×1 at 0.8386 0.1487 0.0446; neighbours 1 Li at 1.81 Å, 2 Cr at 2.03–2.10 Å, 2 In at 2.11–2.35 Å
O ×1 at 0.6830 0.7142 0.4417; neighbours 2 Cr at 1.94–1.97 Å, 3 In at 2.13–2.51 Å
O ×1 at 0.6879 0.6616 0.0789; neighbours 1 Li at 1.84 Å, 2 Cr at 2.00–2.12 Å, 2 In at 2.11–2.66 Å
O ×1 at 0.6281 0.9360 0.7466; neighbours 2 Cr at 2.06–2.12 Å, 2 In at 2.15 Å
O ×1 at 0.3796 0.0704 0.2469; neighbours 2 Cr at 2.11 Å, 2 In at 2.16–2.21 Å
O ×1 at 0.3289 0.2823 0.9092; neighbours 1 Li at 1.80 Å, 2 Cr at 2.00–2.04 Å, 2 In at 2.26–2.34 Å
O ×1 at 0.2999 0.3211 0.5502; neighbours 2 Cr at 1.96–1.97 Å, 3 In at 2.10–2.63 Å
O ×1 at 0.2164 0.7860 0.9270; neighbours 2 Cr at 1.93–1.97 Å, 3 In at 2.17–2.95 Å
O ×1 at 0.1789 0.8228 0.5753; neighbours 2 Cr at 2.01–2.07 Å, 3 In at 2.16–2.82 Å
O ×1 at 0.1268 0.5882 0.2757; neighbours 2 Cr at 1.96–2.16 Å, 2 In at 2.09 Å
Volume 219.2 Å³ per formula unit, formation energy -950 kcal/mol

### LiCr4In4O12
Space group P1 (No. 1), 21 atoms in the conventional cell
Cell: a = 5.114 Å, b = 5.431 Å, c = 7.873 Å, α = 90.19 °, β = 91.22 °, γ = 91.04 °
Li ×1 at 0.3650 0.7765 0.6520; neighbours 4 O at 1.78–1.93 Å
Cr ×1 at 0.9998 0.4936 0.0019; neighbours 6 O at 1.95–2.15 Å
Cr ×1 at 0.9980 0.5100 0.4979; neighbours 6 O at 1.95–2.12 Å
Cr ×1 at 0.4931 0.9867 0.0030; neighbours 6 O at 1.95–2.04 Å
Cr ×1 at 0.5256 0.0330 0.4653; neighbours 5 O at 1.96–2.13 Å
In ×1 at 0.0363 0.0604 0.2458; neighbours 7 O at 2.09–2.85 Å
In ×1 at 0.4754 0.5613 0.2493; neighbours 8 O at 2.12–2.94 Å
In ×1 at 0.5335 0.3982 0.7536; neighbours 8 O at 2.13–2.93 Å
In ×1 at 0.9406 0.9375 0.7549; neighbours 7 O at 2.12–2.97 Å
O ×1 at 0.1417 0.5583 0.7500; neighbours 1 Li at 1.82 Å, 2 Cr at 2.12–2.15 Å, 2 In at 2.20–2.32 Å
O ×1 at 0.1972 0.8152 0.4317; neighbours 1 Li at 1.93 Å, 2 Cr at 2.01–2.05 Å, 3 In at 2.14–2.97 Å
O ×1 at 0.2005 0.7818 0.0796; neighbours 2 Cr at 1.95 Å, 2 In at 2.19–2.28 Å
O ×1 at 0.3054 0.3267 0.4323; neighbours 2 Cr at 1.95–1.98 Å, 3 In at 2.12–2.79 Å
O ×1 at 0.2975 0.2850 0.0802; neighbours 2 Cr at 2.00–2.02 Å, 3 In at 2.18–2.93 Å
O ×1 at 0.3385 0.0506 0.7751; neighbours 1 Li at 1.78 Å, 1 Cr at 1.98 Å, 2 In at 2.12 Å
O ×1 at 0.6531 0.9209 0.2243; neighbours 2 Cr at 1.95–2.11 Å, 2 In at 2.09–2.15 Å
O ×1 at 0.6946 0.6902 0.9189; neighbours 2 Cr at 2.01–2.04 Å, 3 In at 2.19–2.94 Å
O ×1 at 0.6967 0.7126 0.5715; neighbours 1 Li at 1.86 Å, 2 Cr at 2.00–2.13 Å, 3 In at 2.23–2.87 Å
O ×1 at 0.7935 0.1961 0.9315; neighbours 2 Cr at 1.98 Å, 3 In at 2.13–2.85 Å
O ×1 at 0.8079 0.2221 0.5816; neighbours 2 Cr at 1.95 Å, 2 In at 2.17–2.20 Å
O ×1 at 0.8688 0.4333 0.2498; neighbours 2 Cr at 2.09–2.10 Å, 2 In at 2.14–2.21 Å
Volume 218.6 Å³ per formula unit, formation energy -951 kcal/mol

### LiCr4InS8
Space group F-43m (No. 216), 56 atoms in the conventional cell
Cell: a = 10.096 Å
Li ×4 at 0.0000 0.5000 0.5000; neighbours 4 S at 2.37 Å
Cr ×16 at 0.6299 0.3701 0.3701; neighbours 6 S at 2.37–2.45 Å
In ×4 at 0.2500 0.7500 0.7500; neighbours 4 S at 2.43 Å
S ×16 at 0.8646 0.1354 0.1354; neighbours 1 Li at 2.37 Å, 3 Cr at 2.37 Å
S ×16 at 0.3890 0.6110 0.6110; neighbours 1 In at 2.43 Å, 3 Cr at 2.45 Å
Volume 257.2 Å³ per formula unit, formation energy -326 kcal/mol

### MgCr3InO8
Space group P1 (No. 1), 13 atoms in the conventional cell
Cell: a = 4.941 Å, b = 5.421 Å, c = 6.007 Å, α = 104.74 °, β = 90.94 °, γ = 114.21 °
Mg ×1 at 0.2599 0.5621 0.1298; neighbours 6 O at 1.95–2.27 Å
Cr ×1 at 0.2794 0.5465 0.6467; neighbours 6 O at 1.74–2.27 Å, 1 Cr at 2.60 Å
Cr ×1 at 0.6810 0.4333 0.3380; neighbours 6 O at 1.70–2.18 Å
Cr ×1 at 0.9831 0.0013 0.4901; neighbours 6 O at 1.96–2.02 Å, 1 Cr at 2.60 Å
In ×1 at 0.9659 0.9519 0.9670; neighbours 6 O at 2.09–2.39 Å
O ×1 at 0.0138 0.7238 0.6360; neighbours 3 Cr at 1.93–2.18 Å, 1 In at 2.13 Å
O ×1 at 0.4960 0.7578 0.9124; neighbours 1 Cr at 1.74 Å, 1 Mg at 1.98 Å, 1 In at 2.10 Å
O ×1 at 0.9789 0.7310 0.2022; neighbours 1 Mg at 1.95 Å, 2 Cr at 1.96–2.05 Å, 1 In at 2.09 Å
O ×1 at 0.5489 0.7280 0.4389; neighbours 3 Cr at 1.93–2.01 Å, 1 Mg at 2.07 Å
O ×1 at 0.9511 0.2676 0.3200; neighbours 3 Cr at 1.88–2.27 Å, 1 Mg at 2.27 Å, 1 In at 2.39 Å
O ×1 at 0.0065 0.2688 0.7927; neighbours 2 Cr at 1.97 Å, 1 In at 2.17 Å, 1 Mg at 2.20 Å
O ×1 at 0.4059 0.2693 0.5355; neighbours 3 Cr at 1.84–1.96 Å
O ×1 at 0.4294 0.2586 0.0907; neighbours 1 Cr at 1.70 Å, 1 Mg at 2.10 Å, 1 In at 2.18 Å
Volume 140.6 Å³ per formula unit, formation energy -633 kcal/mol